Crystal structures (calculated, ±5 kJ/mol per atom)

YTm3
Space group P6_3/mmc (No. 194), 8 atoms in the conventional cell
Cell: a = 7.096 Å, c = 5.601 Å
Y ×2 at 0.3333 0.6667 0.7500; neighbours 12 Tm at 3.48–3.55 Å
Tm ×6 at 0.1657 0.3313 0.2500; neighbours 8 Tm at 3.46–3.57 Å, 4 Y at 3.48–3.55 Å
Volume 122.1 Å³ per formula unit, formation energy 5 kJ/mol
Same arrangement of atoms: RbK3, RhNi3, Tl3Sn, Ir3Sn

YbTm3
Space group I4/mmm (No. 139), 8 atoms in the conventional cell
Cell: a = 4.956 Å, c = 9.933 Å
Yb ×2 at 0.5000 0.5000 0.5000; neighbours 12 Tm at 3.50 Å
Tm ×4 at 0.0000 0.5000 0.2500; neighbours 8 Tm at 3.50 Å, 4 Yb at 3.51 Å
Tm ×2 at 0.5000 0.5000 0.0000; neighbours 4 Yb at 3.50 Å, 8 Tm at 3.51 Å
Volume 122.0 Å³ per formula unit, formation energy 32 kJ/mol
Same arrangement of atoms: MgAg3, Dy3Zr, Mg3Cd, Cd3Al

YbTmZn2
Space group Fm-3m (No. 225), 16 atoms in the conventional cell
Cell: a = 7.073 Å
Yb ×4 at 0.0000 0.0000 0.5000; neighbours 8 Zn at 3.06 Å, 6 Tm at 3.54 Å
Tm ×4 at 0.0000 0.5000 0.5000; neighbours 8 Zn at 3.06 Å, 6 Yb at 3.54 Å
Zn ×8 at 0.7500 0.2500 0.2500; neighbours 4 Tm at 3.06 Å, 4 Yb at 3.06 Å
Volume 88.5 Å³ per formula unit, formation energy -115 kJ/mol
Same arrangement of atoms: MgTbHg2, LaErIn2

Tm2Zn17
Space group P6_3/mmc (No. 194), 38 atoms in the conventional cell
Cell: a = 8.891 Å, c = 8.695 Å
Tm ×2 at 0.0000 0.0000 0.2500; neighbours 18 Zn at 3.10–3.43 Å, 2 Tm at 4.35 Å
Tm ×2 at 0.3333 0.6667 0.7500; neighbours 20 Zn at 3.04–3.36 Å
Zn ×4 at 0.3333 0.6667 0.3999; neighbours 13 Zn at 2.61–2.97 Å, 1 Tm at 3.04 Å
Zn ×6 at 0.5000 0.5000 0.5000; neighbours 10 Zn at 2.58–2.71 Å, 2 Tm at 3.36 Å
Zn ×12 at 0.3287 0.3648 0.2500; neighbours 10 Zn at 2.58–2.97 Å, 2 Tm at 3.10–3.15 Å
Zn ×12 at 0.1620 0.8380 0.5211; neighbours 9 Zn at 2.52–2.84 Å, 3 Tm at 3.19–3.43 Å
Volume 297.6 Å³ per formula unit, formation energy -418 kJ/mol
Same arrangement of atoms: Y2Co17, Y2Zn17, Pu2Co17, Er2Co17